## Relaxed crystal structure (computed, machine-learned potential, ±3 kJ/mol per atom)

### Sr4Ru6ClO18
Space group I23 (No. 197), 58 atoms in the conventional cell
Cell: a = 9.205 Å
Sr ×8 at 0.6851 0.6851 0.3149
Ru ×12 at 0.6615 0.5000 0.0000
Cl ×2 at 0.5000 0.5000 0.5000
O ×24 at 0.7876 0.4768 0.1667
O ×12 at 0.5000 0.5000 0.1327
Volume 390.0 Å³ per formula unit, formation energy -4674 kJ/mol